## Polymorphs of Li32Mn11Cr5O48 (computed, ±15 kcal/mol)

A) C2, 784.4 Å³ per formula unit, relative energy 0.8 kcal/mol; a = 4.919 Å, b = 8.479 Å, c = 37.641 Å, β = 92.1 °
   Li: 6 O at 1.98–2.20 Å
   Mn: 6 O at 1.88–1.91 Å
   Cr: 6 O at 1.85–1.95 Å
   O: 1 to 2 Mn at 1.88–1.91 Å, 4 Li at 1.98–2.20 Å, 0 to 1 Cr at 1.85–1.95 Å
B) P1, 784.5 Å³ per formula unit, relative energy 1.2 kcal/mol; a = 4.895 Å, b = 4.908 Å, c = 37.651 Å, α = 87.8 °, β = 89.1 °, γ = 60.2 °
   Li: 6 O at 1.98–2.20 Å
   Mn: 6 O at 1.88–1.92 Å
   Cr: 6 O at 1.85–1.96 Å
   O: 1 to 2 Mn at 1.88–1.92 Å, 0 to 1 Cr at 1.85–1.96 Å, 4 Li at 1.98–2.20 Å
C) P1, 784.3 Å³ per formula unit, relative energy 0.0 kcal/mol; a = 4.897 Å, b = 4.897 Å, c = 37.625 Å, α = 91.0 °, β = 91.0 °, γ = 119.6 °
   Li: 6 O at 2.00–2.23 Å
   Mn: 6 O at 1.88–1.91 Å
   Cr: 6 O at 1.85–1.95 Å
   O: 1 to 2 Mn at 1.88–1.91 Å, 4 Li at 2.00–2.23 Å, 0 to 1 Cr at 1.85–1.95 Å


## Polymorphs of Li32Mn3Cr13O48

A) P1, 791.2 Å³ per formula unit, relative energy 1.2 kcal/mol; a = 4.920 Å, b = 8.547 Å, c = 19.059 Å, α = 82.2 °, β = 85.2 °, γ = 89.1 °
   Li: 6 O at 2.00–2.21 Å
   Mn: 6 O at 1.88–1.93 Å
   Cr: 6 O at 1.81–1.99 Å
   O: 1 to 2 Cr at 1.81–1.99 Å, 4 Li at 2.00–2.21 Å, 0 to 1 Mn at 1.88–1.93 Å
B) P1, 790.9 Å³ per formula unit, relative energy 0.0 kcal/mol; a = 4.904 Å, b = 8.573 Å, c = 19.044 Å, α = 82.2 °, β = 85.5 °, γ = 89.0 °
   Li: 6 O at 2.01–2.27 Å
   Mn: 6 O at 1.89–1.92 Å
   Cr: 6 O at 1.83–1.98 Å
   O: 1 to 2 Cr at 1.83–1.98 Å, 4 Li at 2.01–2.27 Å, 0 to 1 Mn at 1.89–1.92 Å
C) P1, 792.0 Å³ per formula unit, relative energy 3.0 kcal/mol; a = 4.932 Å, b = 8.524 Å, c = 19.095 Å, α = 81.9 °, β = 85.1 °, γ = 89.6 °
   Li: 6 O at 1.97–2.24 Å
   Mn: 6 O at 1.87–1.94 Å
   Cr: 6 O at 1.81–2.00 Å
   O: 1 to 2 Cr at 1.81–2.00 Å, 4 Li at 1.97–2.24 Å, 0 to 1 Mn at 1.87–1.94 Å


## Polymorphs of Li3AlF6 (±6 kJ/mol)

1) C2/c, 94.8 Å³ per formula unit, relative energy 0.0 kJ/mol; a = 14.040 Å, b = 8.328 Å, c = 9.763 Å, β = 94.6 °
   Li: 4 to 6 F at 1.81–2.34 Å
   Al: 6 F at 1.78–1.83 Å
   F: 1 Al at 1.78–1.83 Å, 2 to 3 Li at 1.81–2.34 Å
2) Pna2_1, 92.5 Å³ per formula unit, relative energy 3.6 kJ/mol; a = 9.398 Å, b = 8.154 Å, c = 4.830 Å
   Li: 5 to 6 F at 1.85–2.37 Å
   Al: 6 F at 1.78–1.83 Å
   F: 1 Al at 1.78–1.83 Å, 2 to 4 Li at 1.85–2.37 Å
3) Fm-3m, 99.6 Å³ per formula unit, relative energy 179.0 kJ/mol; a = 7.359 Å
   Li: 0 to 6 F at 1.90 Å
   Al: 6 F at 1.78 Å
   F: 1 Al at 1.78 Å, 1 Li at 1.90 Å